Relaxed crystal structures (computed, ±1.2 kcal/mol per atom)

LiNiV2O6
Space group P-1 (No. 2), 20 atoms in the conventional cell
Cell: a = 5.535 Å, b = 6.612 Å, c = 6.896 Å, α = 78.00 °, β = 74.87 °, γ = 70.11 °
Li ×2; neighbours 4 O at 1.98–2.22 Å
V ×2; neighbours 5 O at 1.74–2.16 Å
V ×2; neighbours 5 O at 1.65–2.67 Å
Ni ×2; neighbours 6 O at 1.98–2.13 Å
O ×2; neighbours 1 V at 1.75 Å, 2 Ni at 2.04–2.11 Å, 1 Li at 2.07 Å
O ×2; neighbours 1 V at 1.74 Å, 2 Ni at 1.98–2.13 Å, 1 Li at 2.07 Å
O ×2; neighbours 1 V at 1.65 Å, 1 Ni at 1.99 Å
O ×2; neighbours 3 V at 1.74–2.67 Å, 1 Ni at 2.00 Å
O ×2; neighbours 2 V at 1.75–1.92 Å, 1 Li at 2.22 Å
O ×2; neighbours 2 V at 1.77–1.88 Å, 1 Li at 1.98 Å
Volume 113.6 Å³ per formula unit, formation energy −505 kcal/mol

Zn2Hg2H2S2O11
Space group Pbcm (No. 57), 76 atoms in the conventional cell
Cell: a = 6.102 Å, b = 11.185 Å, c = 12.897 Å
Zn ×8; neighbours 6 O at 2.04–2.18 Å
Hg ×4; neighbours 6 O at 2.05–2.74 Å
Hg ×4; neighbours 2 O at 2.01 Å
H ×8; neighbours 1 O at 0.99 Å
S ×8; neighbours 4 O at 1.46–1.48 Å
O ×8; neighbours 1 S at 1.48 Å, 1 Zn at 2.06 Å, 1 Hg at 2.59 Å
O ×4; neighbours 2 Hg at 2.02–2.05 Å, 2 Zn at 2.11 Å
O ×4; neighbours 2 H at 0.99 Å, 2 Zn at 2.18 Å
O ×4; neighbours 2 Hg at 2.01–2.07 Å, 2 Zn at 2.14 Å
O ×8; neighbours 1 S at 1.47 Å, 1 Zn at 2.06 Å
O ×8; neighbours 1 S at 1.48 Å, 1 Zn at 2.04 Å
O ×8; neighbours 1 S at 1.46 Å, 1 Hg at 2.74 Å
Volume 220.0 Å³ per formula unit, formation energy −616 kcal/mol

SmB2H8
Space group Pbcn (No. 60), 44 atoms in the conventional cell
Cell: a = 6.815 Å, b = 7.922 Å, c = 7.228 Å
Sm ×4; neighbours 18 H at 2.57–3.10 Å, 6 B at 2.86–2.96 Å
B ×8; neighbours 4 H at 1.21 Å, 3 Sm at 2.86–2.96 Å
H ×8; neighbours 1 B at 1.22 Å, 3 Sm at 2.81–3.10 Å
H ×8; neighbours 1 B at 1.22 Å, 2 Sm at 2.67–2.77 Å
H ×8; neighbours 1 B at 1.21 Å, 2 Sm at 2.58–3.02 Å
H ×8; neighbours 1 B at 1.22 Å, 2 Sm at 2.57 Å
Volume 97.6 Å³ per formula unit, formation energy −95 kcal/mol

Co2Nb4N
Space group Fd-3m (No. 227), 112 atoms in the conventional cell
Cell: a = 11.560 Å
Nb ×16; neighbours 6 Co at 2.48 Å, 12 Nb at 2.99–4.09 Å
Nb ×48; neighbours 2 N at 2.16 Å, 4 Co at 2.78–3.01 Å, 2 Nb at 2.99 Å
Co ×32; neighbours 9 Nb at 2.48–3.01 Å, 3 Co at 2.62 Å
N ×16; neighbours 6 Nb at 2.16 Å
Volume 96.5 Å³ per formula unit, formation energy −89 kcal/mol
Same arrangement of atoms: Fe2Ti4O, Co2Ta4N, Zr4Ru2N, Zr4Os2N

CrGaO4
Space group Cmm2 (No. 35), 12 atoms in the conventional cell
Cell: a = 6.088 Å, b = 6.427 Å, c = 2.964 Å
Cr ×2; neighbours 6 O at 1.75–2.09 Å
Ga ×2; neighbours 6 O at 1.94–2.00 Å
O ×4; neighbours 1 Cr at 1.80 Å, 2 Ga at 1.94 Å
O ×4; neighbours 2 Cr at 1.75–2.09 Å, 1 Ga at 2.00 Å
Volume 58.0 Å³ per formula unit, formation energy −258 kcal/mol

AlH3O3
Space group P1 (No. 1), 56 atoms in the conventional cell
Cell: a = 4.916 Å, b = 8.749 Å, c = 9.543 Å, α = 91.51 °, β = 90.39 °, γ = 93.43 °
Al ×1; neighbours 6 O at 1.85–2.12 Å
Al ×1; neighbours 6 O at 1.84–1.95 Å
Al ×1; neighbours 6 O at 1.84–2.03 Å
Al ×1; neighbours 6 O at 1.84–1.98 Å
Al ×1; neighbours 6 O at 1.86–1.94 Å
Al ×1; neighbours 6 O at 1.87–1.92 Å
Al ×1; neighbours 6 O at 1.86–1.93 Å
Al ×1; neighbours 6 O at 1.82–1.98 Å
H ×1; neighbours 1 O at 1.00 Å
H ×1; neighbours 1 O at 0.96 Å
H ×1; neighbours 1 O at 0.97 Å
H ×1; neighbours 1 O at 0.97 Å
H ×1; neighbours 1 O at 0.97 Å
H ×1; neighbours 1 O at 0.96 Å
H ×1; neighbours 1 O at 0.97 Å
H ×1; neighbours 1 O at 0.97 Å
H ×1; neighbours 1 O at 0.98 Å
H ×1; neighbours 1 O at 0.97 Å
H ×1; neighbours 1 O at 0.97 Å
H ×1; neighbours 1 O at 0.99 Å
H ×1; neighbours 1 O at 0.99 Å
H ×1; neighbours 1 O at 1.02 Å
H ×1; neighbours 1 O at 0.97 Å
H ×1; neighbours 1 O at 0.97 Å
H ×1; neighbours 1 O at 0.97 Å
H ×1; neighbours 1 O at 0.96 Å
H ×1; neighbours 1 O at 0.97 Å
H ×1; neighbours 1 O at 0.97 Å
H ×1; neighbours 1 O at 0.97 Å
H ×1; neighbours 1 O at 0.97 Å
H ×1; neighbours 1 O at 0.98 Å
H ×1; neighbours 1 O at 0.97 Å
O ×1; neighbours 1 H at 1.00 Å, 2 Al at 1.87–1.94 Å
O ×1; neighbours 1 H at 0.96 Å, 2 Al at 1.90–1.92 Å
O ×1; neighbours 1 H at 0.97 Å, 2 Al at 1.84–1.92 Å
O ×1; neighbours 1 H at 0.97 Å, 2 Al at 1.86 Å
O ×1; neighbours 1 H at 0.97 Å, 2 Al at 1.91 Å
O ×1; neighbours 1 H at 0.96 Å, 2 Al at 1.93–1.98 Å
O ×1; neighbours 1 H at 0.97 Å, 2 Al at 1.87–1.89 Å
O ×1; neighbours 1 H at 0.97 Å, 2 Al at 1.88–1.94 Å
O ×1; neighbours 1 H at 0.98 Å, 2 Al at 1.87–1.93 Å
O ×1; neighbours 1 H at 0.97 Å, 2 Al at 1.91 Å
O ×1; neighbours 1 H at 0.97 Å, 2 Al at 1.86–1.89 Å
O ×1; neighbours 1 H at 0.99 Å, 2 Al at 1.91–1.97 Å
O ×1; neighbours 2 H at 0.99–1.02 Å, 2 Al at 2.03–2.12 Å
O ×1; neighbours 1 H at 0.97 Å, 2 Al at 1.88–1.98 Å
O ×1; neighbours 1 H at 0.97 Å, 2 Al at 1.85–1.90 Å
O ×1; neighbours 1 H at 0.97 Å, 2 Al at 1.90–1.93 Å
O ×1; neighbours 1 H at 0.96 Å, 2 Al at 1.88–1.91 Å
O ×1; neighbours 1 H at 0.97 Å, 2 Al at 1.89–1.95 Å
O ×1; neighbours 1 H at 0.97 Å, 2 Al at 1.84–1.86 Å
O ×1; neighbours 2 Al at 1.82–1.84 Å
O ×1; neighbours 1 H at 0.97 Å, 2 Al at 1.86–1.87 Å
O ×1; neighbours 1 H at 0.97 Å, 2 Al at 1.90 Å
O ×1; neighbours 1 H at 0.98 Å, 2 Al at 1.85 Å
O ×1; neighbours 1 H at 0.97 Å, 2 Al at 1.84–1.87 Å
Volume 51.2 Å³ per formula unit, formation energy −316 kcal/mol